Solid-state reactions, energies at 0 K (calculated)

Al2S3 + 2 GaN ⟶ 2 AlN + Ga2S3   -1.51 ± 0.3 eV
3 RbBr + AlI3 ⟶ 3 RbI + AlBr3   -0.30 ± 0.07 eV
3 CaSe + 2 LaI3 ⟶ 3 CaI2 + La2Se3   -0.38 ± 0.4 eV

4 GaBr3 + Hf3N4 -> 4 GaN + 3 HfBr4
Formation energies (kcal/mol): GaBr3 -89.2; Hf3N4 -284.7; GaN -31.5; HfBr4 -169.4.
ΔE = 4×(-31.5) + 3×(-169.4) − 4×(-89.2) − 1×(-284.7) ≈ 7 ± 18 kcal/mol

Li2S + BeF2 -> 2 LiF + BeS
Formation energies (kcal/mol): Li2S -107; BeF2 -247; LiF -148; BeS -62.
ΔE = 2×(-148) + 1×(-62) − 1×(-107) − 1×(-247) = -4 ± 3 kcal/mol

Cs2Se + ZnI2 -> 2 CsI + ZnSe   -68 ± 4 kcal/mol
3 CdF2 + La2S3 -> 3 CdS + 2 LaF3   -142 ± 7 kcal/mol
3 SrO + 2 ScBr3 -> 3 SrBr2 + Sc2O3   -203 ± 5 kcal/mol
Ag2Se + CdO -> Ag2O + CdSe   28 ± 3 kcal/mol
3 CsBr + LuF3 -> 3 CsF + LuBr3   107 ± 1.7 kcal/mol
3 Ag2Se + Ga2Te3 -> 3 Ag2Te + Ga2Se3   -32 ± 10 kcal/mol
2 YCl3 + Gd2Se3 -> Y2Se3 + 2 GdCl3   -3 ± 9 kcal/mol
Cs2S + BeCl2 -> 2 CsCl + BeS   -68 ± 3 kcal/mol

Ag2Se + BaTe -> Ag2Te + BaSe   -48 ± 14 kJ/mol
3 SrO + 2 LaF3 -> 3 SrF2 + La2O3   -259 ± 20 kJ/mol